## Crystal structure (calculated, from a machine-learned potential, ±5 kJ/mol per atom)

### SrMgHg2
Space group Amm2 (No. 38), 8 atoms in the conventional cell
Cell: a = 4.668 Å, b = 3.839 Å, c = 12.022 Å
Sr ×2 at 0.0000 0.0000 0.5309
Mg ×2 at 0.5000 0.5000 0.7375
Hg ×2 at 0.5000 0.5000 0.4401
Hg ×2 at 0.0000 0.0000 0.7923
Volume 107.7 Å³ per formula unit, formation energy -141 kJ/mol